# Polymorphs of LiTl4Ni4O12 (computed, machine-learned potential, ±7 meV/atom)

A) P1, 221.4 Å³ per formula unit, relative energy 33 meV/atom
   Li: 5 O at 1.77–2.45 Å
   Tl: 7 to 8 O at 2.05–3.12 Å
   Ni: 6 O at 1.83–2.34 Å
   O: 2 Ni at 1.83–2.34 Å, 2 to 4 Tl at 2.05–3.12 Å, 0 to 1 Li at 1.77–2.45 Å
B) P1, 223.7 Å³ per formula unit, relative energy 0 meV/atom
   Li: 4 O at 1.83–1.89 Å
   Tl: 8 to 9 O at 2.16–3.12 Å
   Ni: 5 to 6 O at 1.87–2.17 Å
   O: 1 to 2 Ni at 1.87–2.17 Å, 2 to 3 Tl at 2.16–3.12 Å, 0 to 1 Li at 1.83–1.89 Å
C) P1, 221.1 Å³ per formula unit, relative energy 7 meV/atom
   Li: 4 O at 1.77–1.91 Å
   Tl: 8 O at 2.15–3.13 Å
   Ni: 6 O at 1.88–2.28 Å
   O: 2 Ni at 1.88–2.28 Å, 2 to 3 Tl at 2.15–3.13 Å, 0 to 1 Li at 1.77–1.91 Å


# Polymorphs of LiTl6C2O6F2 (±3 kcal/mol)

a) P1, 313.9 Å³ per formula unit, relative energy 4.8 kcal/mol; a = 6.258 Å, b = 7.226 Å, c = 7.734 Å, α = 65.6 °, β = 80.4 °, γ = 86.5 °
   Li: 3 O at 1.82–1.93 Å
   Tl: 2 to 3 O at 2.55–3.12 Å, 0 to 2 F at 2.44–2.60 Å
   C: 3 O at 1.28–1.30 Å
   O: 1 C at 1.28–1.30 Å, 0 to 1 Li at 1.82–1.93 Å, 2 to 3 Tl at 2.55–3.12 Å
   F: 4 Tl at 2.44–2.60 Å

b) P1, 305.2 Å³ per formula unit, relative energy 0.0 kcal/mol; a = 5.813 Å, b = 7.343 Å, c = 7.613 Å, α = 70.2 °, β = 87.2 °, γ = 86.9 °
   Li: 2 F at 1.76 Å, 1 O at 1.87 Å
   Tl: 0 to 2 F at 2.46–2.79 Å, 2 to 5 O at 2.46–3.13 Å
   C: 3 O at 1.28–1.30 Å
   O: 1 C at 1.28–1.30 Å, 3 to 4 Tl at 2.46–3.13 Å, 0 to 1 Li at 1.87 Å
   F: 1 Li at 1.76 Å, 3 to 4 Tl at 2.46–2.79 Å


# Polymorphs of LiTl6Si2O7 (±10 kJ/mol)

a) P1, 306.8 Å³ per formula unit, energy above the lowest 38.7 kJ/mol; a = 5.001 Å, b = 8.344 Å, c = 8.476 Å, α = 61.0 °, β = 86.3 °, γ = 82.9 °
   Li: 2 O at 1.78–1.84 Å
   Tl: 1 to 4 O at 2.27–3.06 Å
   Si: 3 to 4 O at 1.59–1.65 Å
   O: 1 Si at 1.59–1.65 Å, 1 to 4 Tl at 2.27–3.06 Å, 0 to 1 Li at 1.78–1.84 Å
b) P3, 298.3 Å³ per formula unit, energy above the lowest 114.1 kJ/mol; a = 8.292 Å, c = 5.010 Å
   Tl: 3 O at 2.35–2.82 Å
   Si: 3 to 4 O at 1.58–1.66 Å
   O: 1 Si at 1.58–1.66 Å, 2 to 3 Tl at 2.35–2.82 Å
c) P1, 296.8 Å³ per formula unit, energy above the lowest 0.0 kJ/mol; a = 5.165 Å, b = 7.557 Å, c = 8.321 Å, α = 66.2 °, β = 87.8 °, γ = 87.3 °
   Li: 4 O at 1.88–2.21 Å
   Tl: 3 to 6 O at 2.42–3.12 Å
   Si: 3 to 4 O at 1.57–1.66 Å
   O: 1 Si at 1.57–1.66 Å, 3 to 5 Tl at 2.42–3.12 Å, 0 to 1 Li at 1.88–2.21 Å
d) P1, 323.1 Å³ per formula unit, energy above the lowest 22.6 kJ/mol; a = 5.122 Å, b = 8.414 Å, c = 8.583 Å, α = 118.5 °, β = 94.2 °, γ = 92.0 °
   Li: 3 O at 1.79–1.98 Å
   Tl: 2 to 4 O at 2.36–3.09 Å
   Si: 3 to 4 O at 1.58–1.65 Å
   O: 1 Si at 1.58–1.65 Å, 1 to 4 Tl at 2.36–3.09 Å, 0 to 1 Li at 1.79–1.98 Å


# Polymorphs of LiTlO2 (±0.6 kcal/mol)

1) P-4m2, 50.7 Å³ per formula unit, energy above the lowest 0.0 kcal/mol
   Li: 4 O at 1.97 Å
   Tl: 4 O at 2.14 Å
   O: 2 Li at 1.97 Å, 2 Tl at 2.14 Å

2) I4_1/amd, 46.6 Å³ per formula unit, energy above the lowest 1.7 kcal/mol
   Li: 6 O at 2.27–2.33 Å
   Tl: 6 O at 2.21–2.27 Å
   O: 3 Tl at 2.21–2.27 Å, 3 Li at 2.27–2.33 Å


# Polymorphs of LiTm2Cl2O2 (±1.1 kcal/mol)

A) P4mm, 114.6 Å³ per formula unit, relative energy 18.8 kcal/mol; a = 3.913 Å, c = 7.488 Å
   Li (0.000, 0.000, 0.907): 4 O at 2.03 Å, 1 Cl at 2.16 Å
   Tm (0.000, 0.000, 0.227): 4 O at 2.70 Å, 5 Cl at 2.90–2.94 Å
   Tm (0.500, 0.500, 0.857): 4 O at 2.16 Å, 5 Cl at 3.29–3.63 Å
   Cl (0.000, 0.000, 0.619): 1 Li at 2.16 Å, 5 Tm at 2.94–3.29 Å
   Cl (0.500, 0.500, 0.342): 5 Tm at 2.90–3.63 Å
   O (0.000, 0.500, 0.979): 2 Li at 2.03 Å, 4 Tm at 2.16–2.70 Å
B) P-4m2, 127.9 Å³ per formula unit, relative energy 0.0 kcal/mol; a = 3.861 Å, c = 8.579 Å
   Li (0.000, 0.000, 0.000): 4 Cl at 2.46 Å
   Tm (0.000, 0.500, 0.623): 4 O at 2.20 Å, 4 Cl at 3.22 Å
   Cl (0.000, 0.500, 0.178): 2 Li at 2.46 Å, 4 Tm at 3.22 Å
   O (0.000, 0.000, 0.500): 4 Tm at 2.20 Å
   O (0.500, 0.500, 0.500): 4 Tm at 2.20 Å


# Polymorphs of LiTmO2 (±3 kJ/mol)

a) P2_1/c, 49.3 Å³ per formula unit, relative energy 0.0 kJ/mol
   Li: 3 O at 1.93–2.05 Å
   Tm: 6 O at 2.18–2.29 Å
   O: 1 Li at 1.93 Å, 3 Tm at 2.18–2.25 Å
   O: 2 Li at 2.01–2.05 Å, 3 Tm at 2.25–2.29 Å

b) I4_1/amd, 48.5 Å³ per formula unit, relative energy 0.6 kJ/mol
   Li: 4 O at 2.21 Å
   Tm: 6 O at 2.21–2.27 Å
   O: 3 Tm at 2.21–2.27 Å, 2 Li at 2.21 Å

c) R-3m, 46.9 Å³ per formula unit, relative energy 28.9 kJ/mol
   Li: 6 O at 2.31 Å
   Tm: 6 O at 2.24 Å
   O: 3 Tm at 2.24 Å, 3 Li at 2.31 Å